# Mixtures of solids and their lowest-energy products at 0 K (computed)

CeN + AcN: no products of lower energy found
CaO + V2O5 -> CaV2O6   -148 ± 14 kJ/mol
NaBr + Tl: no products of lower energy found
6 PdSe + GeSe2 -> Pd2Ge + 4 PdSe2   -11 ± 40 kJ/mol
NaI + TlI3: no products of lower energy found
2 AlCl3 + 3 Be -> 2 Al + 3 BeCl2   -81 ± 20 kJ/mol
BaS + Tc: no products of lower energy found
2 PaCl5 + Co -> CoCl2 + 2 PaCl4   -79 ± 20 kJ/mol